## Crystal structures (computed, ±0.07 eV per atom)

### Li2LaTa2O7
Space group I4/mmm (No. 139), 24 atoms in the conventional cell
Cell: a = 3.959 Å, c = 18.178 Å
Li ×4 at 0.0000 0.5000 0.7500; neighbours 4 O at 2.07 Å
La ×2 at 0.0000 0.0000 0.0000; neighbours 12 O at 2.65–2.80 Å
Ta ×4 at 0.0000 0.0000 0.6144; neighbours 6 O at 1.88–2.08 Å
O ×4 at 0.0000 0.0000 0.7176; neighbours 1 Ta at 1.88 Å, 4 Li at 2.07 Å
O ×2 at 0.0000 0.0000 0.5000; neighbours 2 Ta at 2.08 Å, 4 La at 2.80 Å
O ×8 at 0.5000 0.0000 0.5973; neighbours 2 Ta at 2.00 Å, 2 La at 2.65 Å
Volume 142.4 Å³ per formula unit, formation energy -36.57 eV per formula unit

### Hf2CuSi4
Space group Cmcm (No. 63), 28 atoms in the conventional cell
Cell: a = 3.665 Å, b = 32.325 Å, c = 3.651 Å
Hf ×4 at 0.0000 0.0467 0.2500; neighbours 10 Si at 2.68–2.94 Å, 6 Hf at 3.53–3.67 Å
Hf ×4 at 0.0000 0.3237 0.2500; neighbours 8 Si at 2.72–2.77 Å, 4 Cu at 3.00 Å, 4 Hf at 3.65 Å
Cu ×4 at 0.5000 0.2499 0.2500; neighbours 4 Si at 2.39 Å, 4 Cu at 2.59 Å, 4 Hf at 3.00 Å
Si ×4 at 0.0000 0.4755 0.2500; neighbours 2 Si at 2.41 Å, 6 Hf at 2.68–2.94 Å
Si ×4 at 0.5000 0.1121 0.2500; neighbours 4 Si at 2.59 Å, 4 Hf at 2.76–2.80 Å
Si ×4 at 0.5000 0.3877 0.2500; neighbours 4 Si at 2.59 Å, 4 Hf at 2.77–2.80 Å
Si ×4 at 0.0000 0.2021 0.2500; neighbours 4 Cu at 2.39 Å, 4 Hf at 2.72 Å
Volume 108.1 Å³ per formula unit, formation energy -3.75 eV per formula unit

### CrMnSb
Space group P6_3/mmc (No. 194), 6 atoms in the conventional cell
Cell: a = 4.608 Å, c = 5.565 Å
Mn ×2 at 0.0000 0.0000 0.0000; neighbours 2 Mn at 2.78 Å, 6 Cr at 3.00 Å, 6 Sb at 3.00 Å
Cr ×2 at 0.6667 0.3333 0.2500; neighbours 5 Sb at 2.66–2.78 Å, 6 Mn at 3.00 Å
Sb ×2 at 0.6667 0.3333 0.7500; neighbours 5 Cr at 2.66–2.78 Å, 6 Mn at 3.00 Å
Volume 51.2 Å³ per formula unit, formation energy 0.34 eV per formula unit

### Li7Nb8O24
Space group P1 (No. 1), 78 atoms in the conventional cell
Cell: a = 7.516 Å, b = 9.065 Å, c = 13.573 Å, α = 89.65 °, β = 75.04 °, γ = 70.76 °
Li: neighbours 5 to 6 O at 1.94–2.45 Å
Nb: neighbours 6 O at 1.82–2.32 Å
O: neighbours 2 Nb at 1.82–2.32 Å, 1 to 2 Li at 1.94–2.45 Å
Volume 420.2 Å³ per formula unit, formation energy -105.58 eV per formula unit

### U3Co7B2
Space group P6_3/mmc (No. 194), 24 atoms in the conventional cell
Cell: a = 4.980 Å, c = 13.915 Å
U ×2 at 0.6667 0.3333 0.7500; neighbours 6 B at 2.88 Å, 12 Co at 2.88 Å, 8 U at 3.03–4.87 Å
U ×4 at 0.6667 0.3333 0.5324; neighbours 12 Co at 2.88–2.95 Å, 7 U at 3.01–4.87 Å
Co ×2 at 0.0000 0.0000 0.5000; neighbours 6 Co at 2.49 Å, 6 U at 2.91 Å
Co ×12 at 0.6692 0.8346 0.6466; neighbours 2 B at 2.03–2.04 Å, 6 Co at 2.47–2.88 Å, 5 U at 2.88–2.95 Å
B ×2 at 0.0000 0.0000 0.7500; neighbours 6 Co at 2.03 Å, 3 U at 2.88 Å
B ×2 at 0.6667 0.3333 0.2500; neighbours 6 Co at 2.04 Å, 3 U at 2.88 Å
Volume 149.4 Å³ per formula unit, formation energy -4.35 eV per formula unit

### Na14Y4Al4Si7S5O48
Space group P1 (No. 1), 246 atoms in the conventional cell
Cell: a = 8.890 Å, b = 15.328 Å, c = 21.697 Å, α = 90.37 °, β = 90.12 °, γ = 90.59 °
Na: neighbours 5 to 9 O at 2.19–3.04 Å
Y: neighbours 6 to 8 O at 2.10–3.08 Å
Al: neighbours 5 to 6 O at 1.76–2.30 Å
Si: neighbours 4 O at 1.60–1.67 Å
S: neighbours 4 O at 1.45–1.50 Å
O: neighbours 0 to 1 Si at 1.60–1.67 Å, 0 to 1 Al at 1.76–2.30 Å, 0 to 4 Na at 2.19–3.04 Å, 0 to 2 Y at 2.10–3.08 Å, 0 to 1 S at 1.45–1.50 Å
Volume 985.5 Å³ per formula unit, formation energy -221.62 eV per formula unit

### NS3
Space group Pbca (No. 61), 64 atoms in the conventional cell
Cell: a = 7.623 Å, b = 12.921 Å, c = 13.850 Å
S ×8 at 0.0857 0.6441 0.9856; neighbours 1 N at 1.66 Å, 1 S at 2.04 Å
S ×8 at 0.3656 0.9021 0.8089; neighbours 2 S at 2.06 Å
S ×8 at 0.1031 0.6279 0.5394; neighbours 2 N at 1.54 Å
S ×8 at 0.3661 0.6442 0.7844; neighbours 1 N at 1.66 Å, 1 S at 2.04 Å
S ×8 at 0.4471 0.7799 0.7242; neighbours 2 S at 2.04–2.06 Å
S ×8 at 0.0901 0.9332 0.6138; neighbours 2 S at 2.04–2.06 Å
N ×8 at 0.0054 0.5999 0.6334; neighbours 2 S at 1.54–1.66 Å
N ×8 at 0.1508 0.7340 0.4969; neighbours 2 S at 1.54–1.66 Å
Volume 85.3 Å³ per formula unit, formation energy 1.78 eV per formula unit

### CuDy2TiO6
Space group P-6m2 (No. 187), 10 atoms in the conventional cell
Cell: a = 3.640 Å, c = 10.979 Å
Dy ×2 at 0.3333 0.6667 0.2223; neighbours 8 O at 2.17–3.05 Å
Ti ×1 at 0.0000 0.0000 0.5000; neighbours 5 O at 1.83–2.10 Å
Cu ×1 at 0.6667 0.3333 0.0000; neighbours 5 O at 1.88–2.10 Å
O ×2 at 0.0000 0.0000 0.3332; neighbours 1 Ti at 1.83 Å, 3 Dy at 2.43 Å
O ×2 at 0.6667 0.3333 0.8285; neighbours 1 Cu at 1.88 Å, 3 Dy at 2.17 Å
O ×1 at 0.3333 0.6667 0.5000; neighbours 3 Ti at 2.10 Å, 2 Dy at 3.05 Å
O ×1 at 0.3333 0.6667 0.0000; neighbours 3 Cu at 2.10 Å, 2 Dy at 2.44 Å
Volume 125.9 Å³ per formula unit, formation energy -29.73 eV per formula unit